# Relaxed crystal structure (computed, machine-learned potential, ±1.2 kcal/mol per atom)

Na3OsH2O6
Space group P2_1/m (No. 11), 24 atoms in the conventional cell
Cell: a = 5.705 Å, b = 9.213 Å, c = 5.917 Å, β = 118.34 °
Na ×2 at 0.5140 0.7500 0.4825; neighbours 6 O at 2.28–2.92 Å
Na ×4 at 0.9552 0.9291 0.2489; neighbours 7 O at 2.29–3.04 Å
H ×4 at 0.4817 0.9707 0.7494; neighbours 1 O at 0.97 Å
Os ×2 at 0.2825 0.7500 0.8822; neighbours 6 O at 1.77–2.14 Å
O ×2 at 0.6341 0.7500 0.0202; neighbours 1 Os at 1.77 Å, 3 Na at 2.36–2.92 Å
O ×2 at 0.9601 0.7500 0.6131; neighbours 1 Os at 1.77 Å, 5 Na at 2.28–3.04 Å
O ×4 at 0.2442 0.8918 0.0751; neighbours 1 Os at 1.81 Å, 3 Na at 2.35–2.52 Å
O ×4 at 0.3195 0.9161 0.6473; neighbours 1 H at 0.97 Å, 1 Os at 2.14 Å, 3 Na at 2.29–2.40 Å
Volume 136.9 Å³ per formula unit, formation energy -395 kcal/mol

---

# Isostructural Hf2EOs, E = Mn, Tc and Re, Fm-3m (No. 225) (±0.05 eV/atom)

| compound | a (Å) | volume per formula unit (Å³) | E–Hf distance (Å) | formation energy from the elements (eV/atom) |
| --- | --- | --- | --- | --- |
| Hf2MnOs | 6.409 | 65.8 | 2.77 | -0.422 |
| Hf2TcOs | 6.466 | 67.6 | 2.80 | -0.637 |
| Hf2ReOs | 6.481 | 68.1 | 2.81 | -0.519 |